Crystal structures of GdTaO4 (computed, ±0.9 kcal/mol)

1) C2/c, 74.7 Å³ per formula unit, relative energy 0.8 kcal/mol
   Gd: 8 O at 2.32–2.48 Å
   Ta: 6 O at 1.86–2.31 Å
   O: 2 Ta at 1.95–2.31 Å, 2 Gd at 2.36–2.48 Å
   O: 1 Ta at 1.86 Å, 2 Gd at 2.32–2.38 Å

2) P2/c, 74.7 Å³ per formula unit, relative energy 0.0 kcal/mol
   Gd: 8 O at 2.31–2.52 Å
   Ta: 6 O at 1.86–2.20 Å
   O: 2 Ta at 1.98–2.20 Å, 2 Gd at 2.35–2.52 Å
   O: 1 Ta at 1.86 Å, 2 Gd at 2.31–2.38 Å